Relaxed crystal structures (calculated, machine-learned potential, ±3 kJ/mol per atom)

### Pr3Br
Space group P2_1/m (No. 11), 8 atoms in the conventional cell
Cell: a = 5.956 Å, b = 5.807 Å, c = 7.544 Å, β = 109.66 °
Pr ×2 at 0.1686 0.7500 0.9353; neighbours 1 Br at 3.01 Å
Pr ×2 at 0.9274 0.7500 0.3478; neighbours 2 Br at 2.96–2.99 Å
Pr ×2 at 0.5946 0.7500 0.7709; neighbours 3 Br at 2.97–3.04 Å
Br ×2 at 0.5678 0.2500 0.6465; neighbours 6 Pr at 2.96–3.04 Å
Volume 122.9 Å³ per formula unit, formation energy −220 kJ/mol

### PrBr3
Space group P6_3/m (No. 176), 8 atoms in the conventional cell
Cell: a = 7.875 Å, c = 4.380 Å
Pr ×2 at 0.6667 0.3333 0.7500; neighbours 9 Br at 3.03–3.12 Å
Br ×6 at 0.6145 0.7012 0.7500; neighbours 3 Pr at 3.03–3.12 Å
Volume 117.6 Å³ per formula unit, formation energy −848 kJ/mol
Same arrangement of atoms: CeBr3, TbCl3, UCl3, UBr3